Crystal structures (calculated, ±0.7 kcal/mol per atom)

### Ba3Fe26O41
Space group P6_3/mmc (No. 194), 140 atoms in the conventional cell
Cell: a = 5.862 Å, c = 51.872 Å
Ba ×4 at 0.6667 0.3333 0.9720; neighbours 12 O at 2.79–3.29 Å
Ba ×2 at 0.0000 0.0000 0.7500; neighbours 12 O at 2.85–2.94 Å
Fe ×2 at 0.0000 0.0000 0.0000; neighbours 6 O at 2.10 Å
Fe ×4 at 0.3333 0.6667 0.9633; neighbours 4 O at 1.85–1.88 Å
Fe ×4 at 0.0000 0.0000 0.9473; neighbours 6 O at 1.98–2.15 Å
Fe ×12 at 0.5052 0.0103 0.9086; neighbours 6 O at 1.95–2.09 Å
Fe ×4 at 0.0000 0.0000 0.8729; neighbours 4 O at 1.88 Å
Fe ×4 at 0.3333 0.6667 0.8611; neighbours 6 O at 1.99 Å
Fe ×4 at 0.6667 0.3333 0.8482; neighbours 4 O at 1.89–1.91 Å
Fe ×12 at 0.6692 0.8346 0.8126; neighbours 6 O at 1.92–2.10 Å
Fe ×4 at 0.6667 0.3333 0.7764; neighbours 6 O at 1.96–2.06 Å
Fe ×2 at 0.3333 0.6667 0.7500; neighbours 5 O at 1.85–2.25 Å
O ×12 at 0.6799 0.8399 0.9745; neighbours 3 Fe at 1.85–2.15 Å, 3 Ba at 2.93–3.29 Å
O ×4 at 0.3333 0.6667 0.9269; neighbours 4 Fe at 1.88–1.99 Å
O ×12 at 0.8296 0.6592 0.9288; neighbours 3 Fe at 1.95–1.98 Å, 1 Ba at 2.79 Å
O ×4 at 0.6667 0.3333 0.8850; neighbours 4 Fe at 1.91–2.05 Å
O ×12 at 0.6466 0.8233 0.8844; neighbours 4 Fe at 1.89–2.09 Å
O ×12 at 0.0223 0.5111 0.8376; neighbours 4 Fe at 1.89–2.10 Å
O ×4 at 0.0000 0.0000 0.8365; neighbours 4 Fe at 1.88–2.09 Å
O ×12 at 0.8362 0.6725 0.7945; neighbours 3 Fe at 1.92–1.96 Å, 1 Ba at 2.85 Å
O ×4 at 0.3333 0.6667 0.7934; neighbours 4 Fe at 1.97–2.25 Å
O ×6 at 0.5156 0.0312 0.7500; neighbours 3 Fe at 1.85–2.06 Å, 2 Ba at 2.94 Å
Volume 771.9 Å³ per formula unit, formation energy -2995 kcal/mol

### Ba3FeO5
Space group Pnma (No. 62), 36 atoms in the conventional cell
Cell: a = 10.367 Å, b = 8.283 Å, c = 7.202 Å
Ba ×4 at 0.5290 0.2500 0.6210; neighbours 8 O at 2.59–3.05 Å
Ba ×8 at 0.1818 0.0251 0.4213; neighbours 9 O at 2.70–3.02 Å
Fe ×4 at 0.9069 0.2500 0.3021; neighbours 4 O at 1.76–1.82 Å
O ×4 at 0.7807 0.2500 0.8345; neighbours 6 Ba at 2.59–3.03 Å
O ×4 at 0.0025 0.2500 0.5044; neighbours 1 Fe at 1.76 Å, 5 Ba at 2.70–3.02 Å
O ×8 at 0.4371 0.0549 0.2874; neighbours 1 Fe at 1.77 Å, 5 Ba at 2.63–3.05 Å
O ×4 at 0.2332 0.2500 0.1590; neighbours 1 Fe at 1.82 Å, 5 Ba at 2.71–2.98 Å
Volume 154.6 Å³ per formula unit, formation energy -525 kcal/mol